Relaxed crystal structures (computed, machine-learned potential, ±0.05 eV/atom)

### PrPdSb
Space group P6_3/mmc (No. 194), 6 atoms in the conventional cell
Cell: a = 4.551 Å, c = 7.903 Å
Pr ×2 at 0.0000 0.0000 0.5000; neighbours 6 Pd at 3.29 Å, 6 Sb at 3.29 Å, 8 Pr at 3.95–4.55 Å
Sb ×2 at 0.3333 0.6667 0.7500; neighbours 3 Pd at 2.63 Å, 6 Pr at 3.29 Å
Pd ×2 at 0.3333 0.6667 0.2500; neighbours 3 Sb at 2.63 Å, 6 Pr at 3.29 Å
Volume 70.9 Å³ per formula unit, formation energy -1.261 eV/atom
Same arrangement of atoms: HoCuGe, SrAgBi, CeIrAl, HoCuSi

### Ba3Fe2UO9
Space group Immm (No. 71), 60 atoms in the conventional cell
Cell: a = 5.781 Å, b = 8.223 Å, c = 17.427 Å
Ba ×4 at 0.5000 0.2660 0.0000; neighbours 12 O at 2.81–3.00 Å
Ba ×8 at 0.5000 0.2393 0.6578; neighbours 12 O at 2.75–3.06 Å
U ×4 at 0.0000 0.5000 0.6682; neighbours 6 O at 2.05–2.08 Å
Fe ×2 at 0.0000 0.0000 0.0000; neighbours 6 O at 2.02–2.05 Å
Fe ×4 at 0.0000 0.0000 0.6587; neighbours 6 O at 1.95–2.13 Å
Fe ×2 at 0.5000 0.0000 0.5000; neighbours 6 O at 2.05–2.09 Å
O ×4 at 0.0000 0.2456 0.0000; neighbours 2 Fe at 2.02–2.09 Å, 4 Ba at 2.75–2.90 Å
O ×8 at 0.0000 0.2468 0.6670; neighbours 1 Fe at 2.03 Å, 1 U at 2.08 Å, 4 Ba at 2.90–3.06 Å
O ×8 at 0.2514 0.5000 0.5837; neighbours 1 Fe at 2.05 Å, 1 U at 2.07 Å, 4 Ba at 2.89–3.00 Å
O ×8 at 0.7514 0.0000 0.7487; neighbours 1 U at 2.05 Å, 1 Fe at 2.13 Å, 4 Ba at 2.91–3.05 Å
O ×8 at 0.2508 0.5000 0.9165; neighbours 2 Fe at 1.95–2.05 Å, 4 Ba at 2.77–2.81 Å
Volume 207.1 Å³ per formula unit, formation energy -2.871 eV/atom

### MgScZn2
Space group Fm-3m (No. 225), 16 atoms in the conventional cell
Cell: a = 6.558 Å
Mg ×4 at 0.0000 0.5000 0.5000; neighbours 8 Zn at 2.84 Å, 6 Sc at 3.28 Å
Sc ×4 at 0.0000 0.0000 0.5000; neighbours 8 Zn at 2.84 Å, 6 Mg at 3.28 Å
Zn ×8 at 0.7500 0.7500 0.7500; neighbours 4 Sc at 2.84 Å, 4 Mg at 2.84 Å
Volume 70.5 Å³ per formula unit, formation energy -0.280 eV/atom
Same arrangement of atoms: PrEuZn2, Be2CoIr, OsBiSb2, SmErHg2

### BaB6
Space group Pm-3m (No. 221), 7 atoms in the conventional cell
Cell: a = 4.252 Å
Ba ×1 at 0.0000 0.0000 0.0000; neighbours 24 B at 3.13 Å, 6 Ba at 4.25 Å
B ×6 at 0.2053 0.5000 0.5000; neighbours 5 B at 1.75–1.77 Å, 4 Ba at 3.13 Å
Volume 76.9 Å³ per formula unit, formation energy -0.492 eV/atom
Same arrangement of atoms: LuB6, LaB6, NdB6, HfB6

### Ta2UO7
Space group Ima2 (No. 46), 40 atoms in the conventional cell
Cell: a = 7.287 Å, b = 10.374 Å, c = 7.464 Å
U ×4 at 0.7500 0.2504 0.2456; neighbours 8 O at 2.08–2.64 Å
Ta ×4 at 0.2500 0.2605 0.2677; neighbours 6 O at 1.83–2.09 Å
Ta ×4 at 0.5000 0.0000 0.4928; neighbours 6 O at 1.95–1.99 Å
O ×4 at 0.2500 0.3074 0.5046; neighbours 2 Ta at 1.83–2.09 Å
O ×8 at 0.4533 0.1322 0.3136; neighbours 2 Ta at 1.95–2.02 Å, 1 U at 2.54 Å
O ×8 at 0.9538 0.6287 0.1847; neighbours 2 Ta at 1.98 Å, 1 U at 2.54 Å
O ×4 at 0.7500 0.4293 0.9968; neighbours 2 Ta at 1.96 Å, 2 U at 2.63–2.64 Å
O ×4 at 0.7500 0.3383 0.4959; neighbours 2 U at 2.08 Å
Volume 141.1 Å³ per formula unit, formation energy -3.208 eV/atom

### Bi5BrO7
Space group Cmce (No. 64), 104 atoms in the conventional cell
Cell: a = 16.051 Å, b = 5.269 Å, c = 22.959 Å
Bi ×16 at 0.8315 0.2735 0.5609; neighbours 4 O at 2.09–2.71 Å, 1 Br at 3.57 Å
Bi ×8 at 0.5000 0.7122 0.6995; neighbours 4 O at 2.17–2.21 Å, 1 Br at 3.36 Å
Bi ×16 at 0.8256 0.6934 0.6893; neighbours 6 O at 2.14–2.58 Å, 1 Br at 3.47 Å
Br ×8 at 0.0000 0.1810 0.9001; neighbours 5 Bi at 3.36–3.57 Å
O ×16 at 0.8150 0.7095 0.3488; neighbours 3 Bi at 2.09–2.47 Å
O ×8 at 0.7500 0.4903 0.7500; neighbours 4 Bi at 2.14–2.42 Å
O ×16 at 0.9192 0.0263 0.2455; neighbours 4 Bi at 2.17–2.58 Å
O ×16 at 0.7064 0.1554 0.5528; neighbours 3 Bi at 2.11–2.71 Å
Volume 242.7 Å³ per formula unit, formation energy -1.190 eV/atom

### Na6MgSn3Si4S2O24
Space group P1 (No. 1), 120 atoms in the conventional cell
Cell: a = 8.877 Å, b = 8.877 Å, c = 22.029 Å, α = 89.72 °, β = 89.70 °, γ = 60.07 °
Na: neighbours 6 to 8 O at 2.25–3.00 Å
Mg: neighbours 5 to 6 O at 1.93–2.32 Å
Si: neighbours 4 O at 1.57–1.67 Å
Sn: neighbours 6 O at 1.92–2.44 Å
S: neighbours 4 O at 1.44–1.51 Å
O: neighbours 0 to 1 S at 1.44–1.51 Å, 0 to 1 Mg at 1.93–2.32 Å, 0 to 3 Na at 2.25–3.00 Å, 0 to 1 Si at 1.57–1.67 Å, 0 to 1 Sn at 1.92–2.44 Å
Volume 501.4 Å³ per formula unit, formation energy -2.350 eV/atom

### YbGdP2O8
Space group I-4m2 (No. 119), 24 atoms in the conventional cell
Cell: a = 6.880 Å, c = 6.013 Å
Yb ×2 at 0.5000 0.5000 0.5000; neighbours 8 O at 2.30–2.36 Å
Gd ×2 at 0.5000 0.0000 0.2500; neighbours 8 O at 2.31–2.39 Å
P ×2 at 0.0000 0.0000 0.5000; neighbours 4 O at 1.53 Å
P ×2 at 0.5000 0.0000 0.7500; neighbours 4 O at 1.54 Å
O ×8 at 0.1729 0.0000 0.3388; neighbours 1 P at 1.53 Å, 1 Gd at 2.31 Å, 1 Yb at 2.36 Å
O ×8 at 0.5000 0.1764 0.5927; neighbours 1 P at 1.54 Å, 1 Yb at 2.30 Å, 1 Gd at 2.39 Å
Volume 142.3 Å³ per formula unit, formation energy -3.328 eV/atom


Relaxed crystal structures (±5 kJ/mol per atom)

### SrH2C2O4
Space group P4_12_12 (No. 92), 36 atoms in the conventional cell
Cell: a = 7.169 Å, c = 9.120 Å
Sr ×4; neighbours 8 O at 2.49–2.80 Å
H ×8; neighbours 1 C at 1.10 Å
C ×8; neighbours 1 H at 1.10 Å, 2 O at 1.25 Å
O ×8; neighbours 1 C at 1.25 Å, 2 Sr at 2.49–2.80 Å
O ×8; neighbours 1 C at 1.26 Å, 2 Sr at 2.49–2.63 Å
Volume 117.2 Å³ per formula unit, formation energy -1429 kJ/mol
Same arrangement of atoms: CaH2C2O4

### AuGe3
Space group Fmm2 (No. 42), 16 atoms in the conventional cell
Cell: a = 5.241 Å, b = 8.777 Å, c = 6.373 Å
Ge ×4; neighbours 4 Ge at 2.65–2.82 Å, 3 Au at 2.66–2.72 Å
Ge ×8; neighbours 4 Ge at 2.65–2.82 Å, 2 Au at 2.65–2.82 Å
Au ×4; neighbours 7 Ge at 2.65–2.82 Å
Volume 73.3 Å³ per formula unit, formation energy 100 kJ/mol

### MoWTe3Se
Space group P3m1 (No. 156), 12 atoms in the conventional cell
Cell: a = 3.450 Å, c = 37.254 Å
Te ×1; neighbours 3 W at 2.71 Å
Te ×1; neighbours 3 W at 2.70 Å
Te ×1; neighbours 3 Mo at 2.70 Å
Te ×1; neighbours 3 Mo at 2.70 Å
Te ×1; neighbours 3 W at 2.71 Å
Te ×1; neighbours 3 W at 2.71 Å
Mo ×1; neighbours 6 Se at 2.56 Å
Mo ×1; neighbours 6 Te at 2.70 Å, 6 Mo at 3.45 Å
W ×1; neighbours 6 Te at 2.71 Å, 6 W at 3.45 Å
W ×1; neighbours 6 Te at 2.70 Å, 6 W at 3.45 Å
Se ×1; neighbours 3 Mo at 2.56 Å
Se ×1; neighbours 3 Mo at 2.56 Å
Volume 192.0 Å³ per formula unit, formation energy -173 kJ/mol
Same arrangement of atoms: MoWTe3S

### Y15Ni32
Space group F-43m (No. 216), 188 atoms in the conventional cell
Cell: a = 14.294 Å
Y ×4; neighbours 12 Ni at 2.96 Å, 4 Y at 3.14 Å
Y ×16; neighbours 12 Ni at 2.75–3.58 Å, 6 Y at 3.31–3.92 Å
Y ×16; neighbours 12 Ni at 2.84–2.99 Å, 4 Y at 3.14–3.20 Å
Y ×24; neighbours 12 Ni at 2.79–3.15 Å, 4 Y at 3.20–3.31 Å
Ni ×16; neighbours 6 Ni at 2.49–2.55 Å, 6 Y at 2.79–3.58 Å
Ni ×16; neighbours 6 Ni at 2.45–2.49 Å, 6 Y at 2.92–3.15 Å
Ni ×48; neighbours 6 Ni at 2.45–2.71 Å, 5 Y at 2.75–2.97 Å
Ni ×48; neighbours 6 Ni at 2.51–2.55 Å, 6 Y at 2.91–3.16 Å
Volume 730.1 Å³ per formula unit, formation energy -1904 kJ/mol